Mixtures of solids and their lowest-energy products at 0 K (calculated)

KF + W: no products of lower energy found
PmI3 + Ag: no products of lower energy found
AlBr3 + TcBr4: no products of lower energy found
Ag2O + Pr2O3 -> 2 Ag + 2 PrO2   -0.77 ± 0.16 eV

* * *

SiF4 + 5 Cr = 2 CrF2 + Cr3Si
Formation energies (kJ/mol): SiF4 -1655; Cr 0; CrF2 -780; Cr3Si -112.
ΔE = 2×(-780) + 1×(-112) − 1×(-1655) − 5×(0) = -17 ± 19 kJ/mol

3 TcCl4 + 2 Mo = Tc + 2 MoCl3 + 2 TcCl3
Formation energies (kJ/mol): TcCl4 -389; Mo 0; Tc 0; MoCl3 -415; TcCl3 -311.
ΔE = 1×(0) + 2×(-415) + 2×(-311) − 3×(-389) − 2×(0) = -285 ± 30 kJ/mol

Cs2O + CO2 = Cs2CO3
Formation energies (kJ/mol): Cs2O -339.2; CO2 -427.1; Cs2CO3 -1142.6.
ΔE = 1×(-1142.6) − 1×(-339.2) − 1×(-427.1) ≈ -376 ± 10 kJ/mol

NiI2 + SiI4: no products of lower energy found